## Crystal structure (calculated, ±0.03 eV per atom)

### CaCoSi4O10
Space group P4/ncc (No. 130), 64 atoms in the conventional cell, origin choice 2
Cell: a = 7.357 Å, c = 15.069 Å
Ca ×4 at 0.7500 0.2500 0.5000
Co ×4 at 0.7500 0.7500 0.5784
Si ×16 at 0.4232 0.0025 0.6471
O ×16 at 0.5022 0.8541 0.5813
O ×16 at 0.5000 0.7947 0.3735
O ×8 at 0.9586 0.4586 0.2500
Volume 203.9 Å³ per formula unit, formation energy -47.85 eV per formula unit
Same arrangement of atoms: CaNiSi4O10, MgNiSi4O10, SrCrSi4O10, CaVSi4O10